# Median bond lengths in relaxed crystals (computed)

bond,neighbours,"average length, median (Å)","average length, middle 80% (Å)",crystals,example
Pb(II)–Se,6,3.03,3.01–3.05,6,PbSe
Pb(II)–Se,8,3.18,3.12–3.19,6,PbAl2Se4

| bond | neighbours | average length, median (Å) | average length, middle 80% (Å) | crystals | example |
| --- | --- | --- | --- | --- | --- |
| Ru(IV)–N | 4 | 1.93 | 1.87–1.96 | 7 | MgRuN2 |